## Crystal structure (computed, machine-learned potential, ±0.03 eV/atom)

### Sr2HfVO6
Space group I4/mmm (No. 139), 20 atoms in the conventional cell
Cell: a = 5.659 Å, c = 7.820 Å
Sr ×4; neighbours 12 O at 2.80–2.83 Å
Hf ×2; neighbours 6 O at 2.04–2.06 Å
V ×2; neighbours 6 O at 1.85–1.96 Å
O ×8; neighbours 1 V at 1.96 Å, 1 Hf at 2.04 Å, 4 Sr at 2.80 Å
O ×4; neighbours 1 V at 1.85 Å, 1 Hf at 2.06 Å, 4 Sr at 2.83 Å
Volume 125.2 Å³ per formula unit, formation energy -3.324 eV/atom
Same arrangement of atoms: Rb2LiTiF6, K2AgPdF6, Cs2TlCuF6, K2LiNiF6